Relaxed crystal structure (calculated, ±0.05 eV/atom)

### SmAuGe
Space group P6_3mc (No. 186), 6 atoms in the conventional cell
Cell: a = 4.415 Å, c = 7.500 Å
Sm ×2 at 0.0000 0.0000 0.7503
Ge ×2 at 0.6667 0.3333 0.9645
Au ×2 at 0.6667 0.3333 0.5252
Volume 63.3 Å³ per formula unit, formation energy -0.908 eV/atom
Same arrangement of atoms: NdAuGe, PrAgGe, LaZnGa, LaAuGe


Relaxed crystal structures (±0.07 eV/atom)

SrAu3Ge
Space group P4/nmm (No. 129), 10 atoms in the conventional cell
Cell: a = 6.164 Å, c = 5.588 Å
Sr ×2; neighbours 12 Au at 3.24–3.54 Å, 4 Ge at 3.41 Å, 4 Sr at 4.36 Å
Ge ×2; neighbours 6 Au at 2.46–3.13 Å, 4 Sr at 3.41 Å
Au ×4; neighbours 2 Ge at 2.55 Å, 6 Au at 2.83–3.08 Å, 4 Sr at 3.54 Å
Au ×2; neighbours 2 Ge at 2.46–3.13 Å, 4 Au at 2.83 Å, 4 Sr at 3.24 Å
Volume 106.2 Å³ per formula unit, formation energy -0.458 eV/atom

---

Tb2AuGe6
Space group Cm (No. 8), 18 atoms in the conventional cell
Cell: a = 21.582 Å, b = 3.986 Å, c = 4.251 Å, β = 90.56 °
Tb ×2; neighbours 10 Ge at 2.96–3.18 Å, 6 Tb at 3.99–4.25 Å
Tb ×2; neighbours 4 Au at 3.06–3.31 Å, 10 Ge at 3.08–3.84 Å, 6 Tb at 3.99–4.25 Å
Ge ×2; neighbours 2 Au at 2.45–2.72 Å, 3 Ge at 2.48–2.55 Å, 2 Tb at 3.40 Å
Ge ×2; neighbours 3 Ge at 2.48–2.59 Å, 2 Tb at 2.96 Å
Ge ×2; neighbours 3 Ge at 2.47–2.55 Å, 2 Au at 2.59 Å, 2 Tb at 3.22–3.84 Å
Ge ×2; neighbours 3 Ge at 2.47–2.59 Å, 2 Tb at 3.01–3.04 Å
Ge ×2; neighbours 1 Au at 2.45 Å, 2 Ge at 2.51 Å, 6 Tb at 3.08–3.19 Å
Ge ×2; neighbours 2 Ge at 2.51 Å, 6 Tb at 3.01–3.42 Å
Au ×2; neighbours 5 Ge at 2.45–2.72 Å, 4 Tb at 3.06–3.31 Å
Volume 182.8 Å³ per formula unit, formation energy -0.447 eV/atom

---

TmAuGe
Space group P6_3mc (No. 186), 6 atoms in the conventional cell
Cell: a = 4.373 Å, c = 7.138 Å
Tm ×2; neighbours 6 Ge at 2.92–3.28 Å, 6 Au at 2.94–3.26 Å, 8 Tm at 3.57–4.37 Å
Ge ×2; neighbours 4 Au at 2.59–2.97 Å, 6 Tm at 2.92–3.28 Å
Au ×2; neighbours 4 Ge at 2.59–2.97 Å, 6 Tm at 2.94–3.26 Å
Volume 59.1 Å³ per formula unit, formation energy -0.874 eV/atom

---

UAuGe
Space group P6_3/mmc (No. 194), 12 atoms in the conventional cell
Cell: a = 4.370 Å, c = 15.293 Å
U ×2; neighbours 6 Au at 3.02 Å, 6 Ge at 3.29 Å, 8 U at 3.82–4.37 Å
U ×2; neighbours 6 Ge at 3.05 Å, 6 Au at 3.32 Å, 8 U at 3.82–4.37 Å
Ge ×4; neighbours 3 Au at 2.56 Å, 6 U at 3.05–3.29 Å
Au ×4; neighbours 3 Ge at 2.56 Å, 6 U at 3.02–3.32 Å, 1 Au at 3.32 Å
Volume 63.2 Å³ per formula unit, formation energy -0.431 eV/atom

---

UAuGe
Space group C2/m (No. 12), 12 atoms in the conventional cell
Cell: a = 10.510 Å, b = 4.341 Å, c = 6.959 Å, β = 129.70 °
U ×4; neighbours 6 Ge at 3.02–3.55 Å, 6 Au at 3.09–3.35 Å, 6 U at 3.58–4.34 Å
Ge ×4; neighbours 3 Au at 2.61–2.76 Å, 1 Ge at 2.64 Å, 6 U at 3.02–3.55 Å
Au ×4; neighbours 3 Ge at 2.61–2.76 Å, 1 Au at 2.80 Å, 6 U at 3.09–3.35 Å
Volume 61.1 Å³ per formula unit, formation energy -0.413 eV/atom

---

YbAuGe
Space group P-6m2 (No. 187), 3 atoms in the conventional cell
Cell: a = 4.462 Å, c = 3.529 Å
Yb ×1; neighbours 6 Ge at 3.12 Å, 6 Au at 3.12 Å, 8 Yb at 3.53–4.46 Å
Ge ×1; neighbours 3 Au at 2.58 Å, 6 Yb at 3.12 Å
Au ×1; neighbours 3 Ge at 2.58 Å, 6 Yb at 3.12 Å
Volume 60.8 Å³ per formula unit, formation energy -0.715 eV/atom

---

AuH7N4O15
Space group Cc (No. 9), 108 atoms in the conventional cell
Cell: a = 11.997 Å, b = 8.459 Å, c = 12.135 Å, β = 117.63 °
H ×4; neighbours 1 O at 0.98 Å
H ×4; neighbours 1 O at 1.01 Å
H ×4; neighbours 1 O at 0.97 Å
H ×4; neighbours 1 O at 0.99 Å
H ×4; neighbours 1 O at 1.07 Å
H ×4; neighbours 1 O at 0.97 Å
H ×4; neighbours 1 O at 0.97 Å
Au ×4; neighbours 4 O at 1.99 Å
N ×4; neighbours 3 O at 1.21–1.34 Å
N ×4; neighbours 3 O at 1.22–1.34 Å
N ×4; neighbours 3 O at 1.21–1.33 Å
N ×4; neighbours 3 O at 1.21–1.34 Å
O ×4; neighbours 1 N at 1.22 Å
O ×4; neighbours 1 N at 1.22 Å
O ×4; neighbours 1 N at 1.21 Å
O ×4; neighbours 1 N at 1.22 Å
O ×4; neighbours 1 N at 1.34 Å, 1 Au at 1.99 Å
O ×4; neighbours 1 N at 1.34 Å, 1 Au at 1.99 Å
O ×4; neighbours 1 N at 1.23 Å
O ×4; neighbours 1 N at 1.23 Å
O ×4; neighbours 1 N at 1.21 Å
O ×4; neighbours 1 N at 1.21 Å
O ×4; neighbours 1 N at 1.33 Å, 1 Au at 1.99 Å
O ×4; neighbours 1 N at 1.34 Å, 1 Au at 1.99 Å
O ×4; neighbours 2 H at 0.97 Å
O ×4; neighbours 3 H at 0.99–1.07 Å
O ×4; neighbours 2 H at 0.97 Å
Volume 272.8 Å³ per formula unit, formation energy -0.543 eV/atom

---

Na5AuH36Te2O28
Space group P1 (No. 1), 72 atoms in the conventional cell
Cell: a = 6.430 Å, b = 10.720 Å, c = 11.474 Å, α = 75.55 °, β = 73.82 °, γ = 81.17 °
Na: neighbours 5 to 6 O at 2.30–2.99 Å
Te: neighbours 3 to 4 O at 1.83–2.08 Å
H: neighbours 1 O at 0.96–1.06 Å
Au: neighbours 4 O at 1.91–1.99 Å
O: neighbours 0 to 2 H at 0.96–1.06 Å, 0 to 3 Na at 2.30–2.99 Å, 0 to 1 Te at 1.83–2.08 Å, 0 to 1 Au at 1.91–1.99 Å
Volume 732.6 Å³ per formula unit, formation energy -1.058 eV/atom